Crystal structures of PrPt (computed, ±7 meV/atom)

A) Pnma, 47.1 Å³ per formula unit, relative energy 0 meV/atom
   Pr: 7 Pt at 2.97–3.13 Å, 10 Pr at 3.77–4.50 Å
   Pt: 2 Pt at 2.92 Å, 7 Pr at 2.97–3.13 Å
B) Cmcm, 47.1 Å³ per formula unit, relative energy 0 meV/atom
   Pr: 7 Pt at 2.98–3.13 Å, 10 Pr at 3.73–4.46 Å
   Pt: 2 Pt at 2.93 Å, 7 Pr at 2.98–3.13 Å


Relaxed crystal structure (±0.05 eV per atom)

Rb2PtC2
Space group P-3m1 (No. 164), 5 atoms in the conventional cell
Cell: a = 5.317 Å, c = 5.235 Å
Rb ×2 at 0.3333 0.6667 0.2792; neighbours 6 C at 3.11–3.55 Å, 3 Pt at 3.40 Å, 14 Rb at 3.84–5.32 Å
Pt ×1 at 0.0000 0.0000 0.0000; neighbours 2 C at 1.99 Å, 6 Rb at 3.40 Å
C ×2 at 0.0000 0.0000 0.6206; neighbours 1 C at 1.26 Å, 1 Pt at 1.99 Å, 6 Rb at 3.11–3.55 Å
Volume 128.2 Å³ per formula unit, formation energy -0.30 eV per formula unit
Same arrangement of atoms: Rb2PdC2, Cs2PtC2, Cs2PdC2


Crystal structures of RhPt3 (±7 meV/atom)

a) I4/mmm, 58.4 Å³ per formula unit, energy above the lowest 0 meV/atom
   Pt: 4 Rh at 2.74 Å, 8 Pt at 2.74 Å
   Pt: 8 Pt at 2.74 Å, 4 Rh at 2.74 Å
   Rh: 12 Pt at 2.74 Å

b) Pm-3m, 58.4 Å³ per formula unit, energy above the lowest 4 meV/atom
   Pt: 4 Rh at 2.74 Å, 8 Pt at 2.74 Å
   Rh: 12 Pt at 2.74 Å


Mixtures of solids and their lowest-energy products at 0 K

PtS2 + ZrS2 -> PtS + ZrS3   -17 ± 13 kJ/mol
2 PuSe2 + ZrSe2 -> Pu2Se3 + ZrSe3   -11 ± 30 kJ/mol
TlCl + Ag: no products of lower energy found
5 SnS2 + 8 Tl -> 2 Tl2Sn2S3 + Tl4SnS4   -192 ± 80 kJ/mol
AuF3 + 3 Na -> Au + 3 NaF   -1359 ± 13 kJ/mol
Y2Te3 + Hf: no products of lower energy found
3 CuCl2 + 2 Tb -> 3 Cu + 2 TbCl3   -1370 ± 20 kJ/mol
3 ZrO2 + 4 Tb -> 3 Zr + 2 Tb2O3   -420 ± 20 kJ/mol


PtS + Eu → Pt + EuS
Formation energies (kcal/mol): PtS -19; Eu 0; Pt 0; EuS -114.
ΔE = 1×(0) + 1×(-114) − 1×(-19) − 1×(0) = -95 ± 2 kcal/mol

VCl5 + ErCl3: no products of lower energy found

3 SnF4 + 4 Al → 3 Sn + 4 AlF3
Formation energies (kcal/mol): SnF4 -297.7; Al 0.0; Sn 0.0; AlF3 -362.1.
ΔE = 3×(0.0) + 4×(-362.1) − 3×(-297.7) − 4×(0.0) ≈ -555 ± 9 kcal/mol


3 PtS + 2 Tb → 3 Pt + Tb2S3   -919 ± 30 kJ/mol
PbSe + Pr2Se3: no products of lower energy found
TiF4 + YbF3: no products of lower energy found
Eu2O3 + 2 Er → 2 Eu + Er2O3   -232 ± 13 kJ/mol
3 CuSe + 2 Ce → 3 Cu + Ce2Se3   -960 ± 30 kJ/mol
MnI2 + LiI: no products of lower energy found
4 TlBr + Hf → 4 Tl + HfBr4   -48 ± 17 kJ/mol
Tl2O + P2O5 → 2 TlPO3   -278 ± 16 kJ/mol